Crystal structures (calculated, from a machine-learned potential, ±4 kJ/mol per atom)

### MgU2As2O16
Space group C2/m (No. 12), 42 atoms in the conventional cell
Cell: a = 18.326 Å, b = 7.259 Å, c = 6.992 Å, β = 100.61 °
Mg ×2 at 0.5000 0.5000 0.0000; neighbours 4 O at 1.94 Å
U ×4 at 0.7556 0.0000 0.3647; neighbours 7 O at 1.76–2.54 Å
As ×4 at 0.7763 0.5000 0.1894; neighbours 4 O at 1.64–1.74 Å
O ×4 at 0.8534 0.0000 0.4265; neighbours 1 U at 1.76 Å
O ×4 at 0.8698 0.5000 0.1694; neighbours 1 As at 1.74 Å
O ×8 at 0.7594 0.3250 0.3307; neighbours 1 As at 1.67 Å, 2 U at 2.37–2.54 Å
O ×4 at 0.6579 0.0000 0.3053; neighbours 1 U at 1.76 Å
O ×4 at 0.7636 0.0000 0.0413; neighbours 1 As at 1.64 Å, 1 U at 2.29 Å
O ×8 at 0.5983 0.5938 0.1067; neighbours 1 O at 1.36 Å, 1 Mg at 1.94 Å
Volume 457.1 Å³ per formula unit, formation energy -3357 kJ/mol

---

### MgV4As2O13
Space group P1 (No. 1), 20 atoms in the conventional cell
Cell: a = 4.958 Å, b = 5.132 Å, c = 8.914 Å, α = 91.90 °, β = 99.50 °, γ = 101.04 °
Mg ×1 at 0.3622 0.7181 0.7872; neighbours 6 O at 1.95–2.15 Å
V ×1 at 0.9002 0.8422 0.6278; neighbours 6 O at 1.75–2.29 Å
V ×1 at 0.6003 0.2718 0.7068; neighbours 6 O at 1.91–2.14 Å
V ×1 at 0.7437 0.0417 0.3149; neighbours 6 O at 1.63–2.30 Å
V ×1 at 0.4536 0.5247 0.0810; neighbours 6 O at 1.85–2.13 Å
As ×1 at 0.2383 0.5686 0.4154; neighbours 4 O at 1.65–1.71 Å
As ×1 at 0.9919 0.9802 0.9980; neighbours 4 O at 1.65–1.74 Å
O ×1 at 0.9479 0.5440 0.7081; neighbours 2 V at 1.75–2.00 Å, 1 Mg at 2.07 Å
O ×1 at 0.2480 0.0328 0.6861; neighbours 2 V at 1.80–1.91 Å, 1 Mg at 2.00 Å
O ×1 at 0.7014 0.0817 0.5268; neighbours 3 V at 1.88–2.03 Å
O ×1 at 0.6052 0.2575 0.2140; neighbours 2 V at 1.63–2.02 Å
O ×1 at 0.5366 0.4476 0.8912; neighbours 2 V at 1.85–1.95 Å, 1 Mg at 1.95 Å
O ×1 at 0.4226 0.7163 0.2863; neighbours 1 As at 1.69 Å, 2 V at 2.05–2.09 Å
O ×1 at 0.8088 0.8316 0.1273; neighbours 1 As at 1.70 Å, 2 V at 2.06–2.10 Å
O ×1 at 0.0889 0.3023 0.0481; neighbours 1 As at 1.65 Å, 1 V at 1.92 Å
O ×1 at 0.7707 0.9674 0.8235; neighbours 1 As at 1.74 Å, 2 V at 2.08–2.14 Å, 1 Mg at 2.15 Å
O ×1 at 0.9763 0.7323 0.4281; neighbours 1 As at 1.69 Å, 2 V at 1.97–2.30 Å
O ×1 at 0.1242 0.2496 0.3625; neighbours 1 As at 1.65 Å, 1 V at 1.95 Å
O ×1 at 0.4609 0.5834 0.5854; neighbours 1 As at 1.71 Å, 1 Mg at 2.07 Å, 2 V at 2.12–2.29 Å
O ×1 at 0.2535 0.8260 0.9813; neighbours 1 As at 1.67 Å, 1 Mg at 1.99 Å, 1 V at 2.13 Å
Volume 219.1 Å³ per formula unit, formation energy -4273 kJ/mol